# Mixtures of solids and their lowest-energy products at 0 K (computed, from a machine-learned potential)

Cr2Se3 + 2 Sc -> 2 Cr + Sc2Se3   -144 ± 6 kcal/mol
HfSe2 + USe3: no products of lower energy found
HoI3 + Cr: no products of lower energy found
5 Pr2Te3 + 10 Y -> 10 PrTe + Y8Te3 + 2 YTe   -156 ± 30 kcal/mol

---

CrBr3 + In → CrInBr3
Formation energies (kcal/mol): CrBr3 -93; In 0; CrInBr3 -104.
ΔE = 1×(-104) − 1×(-93) − 1×(0) = -11 ± 2 kcal/mol

Ca3N2 + TmN: no products of lower energy found

3 PtI4 + 4 Ho → 3 Pt + 4 HoI3
Formation energies (kcal/mol): PtI4 -14.60; Ho 0.00; Pt 0.00; HoI3 -138.83.
ΔE = 3×(0.00) + 4×(-138.83) − 3×(-14.60) − 4×(0.00) ≈ -512 ± 9 kcal/mol

---

RbCl + Os: no products of lower energy found
2 EuCl2 + RbCl = RbEu2Cl5   −4 ± 1.3 kcal/mol
BaI2 + SnI4: no products of lower energy found
LaF3 + Mn: no products of lower energy found
2 SnO2 + Nd2O3 = Nd2Sn2O7   −32 ± 4 kcal/mol
BaO + Ca = Ba + CaO   −20 ± 1.4 kcal/mol
TmI3 + ThI4: no products of lower energy found
TbN + Pm: no products of lower energy found
3 OsBr4 + 4 Rh = 3 Os + 4 RhBr3   −149 ± 9 kcal/mol
Gd2Se3 + USe3: no products of lower energy found

---

TbBr3 + LiBr: no products of lower energy found

USe3 + Cr2Se3: no products of lower energy found